Crystal structures (calculated, ±3 kJ/mol per atom)

Cs3YP2O8
Space group P2_1 (No. 4), 56 atoms in the conventional cell
Cell: a = 10.174 Å, b = 10.292 Å, c = 10.492 Å, β = 107.71 °
Cs ×2 at 0.9911 0.3113 0.7061; neighbours 12 O at 2.98–3.70 Å
Cs ×2 at 0.0312 0.4616 0.1663; neighbours 9 O at 2.91–3.70 Å
Cs ×2 at 0.2812 0.3335 0.5183; neighbours 13 O at 2.92–4.03 Å
Cs ×2 at 0.5223 0.4132 0.2799; neighbours 11 O at 2.98–3.86 Å
Cs ×2 at 0.7276 0.2494 0.9338; neighbours 8 O at 2.95–3.43 Å
Cs ×2 at 0.3325 0.2157 0.9567; neighbours 9 O at 2.92–3.94 Å
Y ×2 at 0.6580 0.5214 0.6657; neighbours 6 O at 2.18–2.35 Å
Y ×2 at 0.1594 0.6667 0.6637; neighbours 6 O at 2.19–2.35 Å
P ×2 at 0.9034 0.6420 0.8536; neighbours 4 O at 1.52–1.56 Å
P ×2 at 0.6369 0.1761 0.5744; neighbours 4 O at 1.52–1.55 Å
P ×2 at 0.1338 0.0140 0.5764; neighbours 4 O at 1.52–1.55 Å
P ×2 at 0.3997 0.5375 0.8489; neighbours 4 O at 1.51–1.56 Å
O ×2 at 0.4931 0.1199 0.4989; neighbours 1 P at 1.55 Å, 1 Y at 2.18 Å, 4 Cs at 3.13–3.86 Å
O ×2 at 0.7100 0.0893 0.6916; neighbours 1 P at 1.52 Å, 5 Cs at 2.91–3.63 Å
O ×2 at 0.6135 0.3129 0.6256; neighbours 1 P at 1.55 Å, 1 Y at 2.21 Å, 4 Cs at 3.15–3.67 Å
O ×2 at 0.7195 0.1892 0.4756; neighbours 1 P at 1.53 Å, 1 Y at 2.19 Å, 3 Cs at 3.32–3.66 Å
O ×2 at 0.9877 0.0648 0.5021; neighbours 1 P at 1.54 Å, 1 Y at 2.19 Å, 5 Cs at 3.31–4.03 Å
O ×2 at 0.1147 0.8755 0.6263; neighbours 1 P at 1.55 Å, 1 Y at 2.21 Å, 4 Cs at 3.11–3.87 Å
O ×2 at 0.2039 0.1013 0.6940; neighbours 1 P at 1.52 Å, 5 Cs at 2.92–3.47 Å
O ×2 at 0.2170 0.0069 0.4763; neighbours 1 P at 1.54 Å, 1 Y at 2.24 Å, 3 Cs at 3.12–3.43 Å
O ×2 at 0.2674 0.4718 0.7567; neighbours 1 P at 1.55 Å, 1 Y at 2.35 Å, 3 Cs at 2.92–3.31 Å
O ×2 at 0.4329 0.4962 0.9938; neighbours 1 P at 1.51 Å, 4 Cs at 2.98–3.28 Å
O ×2 at 0.5236 0.5099 0.7968; neighbours 1 P at 1.54 Å, 1 Y at 2.22 Å, 3 Cs at 3.32–3.68 Å
O ×2 at 0.3646 0.6853 0.8330; neighbours 1 P at 1.56 Å, 1 Y at 2.30 Å, 3 Cs at 2.95–3.21 Å
O ×2 at 0.0248 0.6598 0.7958; neighbours 1 P at 1.54 Å, 1 Y at 2.23 Å, 3 Cs at 3.20–3.70 Å
O ×2 at 0.8592 0.4970 0.8478; neighbours 1 P at 1.56 Å, 1 Y at 2.35 Å, 4 Cs at 2.98–3.94 Å
O ×2 at 0.7723 0.7102 0.7604; neighbours 1 P at 1.56 Å, 1 Y at 2.33 Å, 4 Cs at 3.08–3.57 Å
O ×2 at 0.9442 0.6969 0.9946; neighbours 1 P at 1.52 Å, 5 Cs at 2.99–3.25 Å
Volume 261.6 Å³ per formula unit, formation energy -3936 kJ/mol

---

PdAuO2
Space group C2/m (No. 12), 8 atoms in the conventional cell
Cell: a = 5.760 Å, b = 3.031 Å, c = 6.231 Å, β = 104.09 °
Pd ×2 at 0.5000 0.0000 0.0000; neighbours 6 O at 2.03–2.22 Å
Au ×2 at 0.5000 0.5000 0.5000; neighbours 2 O at 2.02 Å
O ×4 at 0.8873 0.0000 0.1674; neighbours 1 Au at 2.02 Å, 3 Pd at 2.03–2.22 Å
Volume 52.8 Å³ per formula unit, formation energy -81 kJ/mol